Relaxed crystal structures (computed, ±5 kJ/mol per atom)

### Sm4Pd4Si3
Space group C2/c (No. 15), 44 atoms in the conventional cell
Cell: a = 20.899 Å, b = 5.564 Å, c = 7.867 Å, β = 109.50 °
Sm ×8 at 0.6701 0.8764 0.3956; neighbours 7 Pd at 3.00–3.31 Å, 5 Si at 3.01–3.49 Å, 6 Sm at 3.49–4.17 Å
Sm ×8 at 0.5668 0.3647 0.1663; neighbours 5 Pd at 2.96–3.09 Å, 5 Si at 2.97–3.38 Å, 7 Sm at 3.46–4.21 Å
Si ×8 at 0.6703 0.6191 0.0501; neighbours 4 Pd at 2.44–2.55 Å, 6 Sm at 2.97–3.49 Å
Si ×4 at 0.5000 0.1579 0.7500; neighbours 4 Pd at 2.61–2.65 Å, 8 Sm at 3.17–3.38 Å
Pd ×8 at 0.5652 0.8724 0.0147; neighbours 3 Si at 2.55–2.65 Å, 6 Sm at 2.96–3.07 Å, 1 Pd at 3.01 Å
Pd ×8 at 0.7762 0.1437 0.6939; neighbours 3 Si at 2.44–2.53 Å, 6 Sm at 3.03–3.31 Å, 3 Pd at 3.11–3.22 Å
Volume 215.6 Å³ per formula unit, formation energy -1013 kJ/mol

---

### SmPd2Si2
Space group I4/mmm (No. 139), 10 atoms in the conventional cell
Cell: a = 4.141 Å, c = 9.928 Å
Sm ×2 at 0.0000 0.0000 0.0000; neighbours 10 Si at 3.15–3.79 Å, 8 Pd at 3.23 Å, 4 Sm at 4.14 Å
Si ×4 at 0.5000 0.5000 0.1181; neighbours 1 Si at 2.35 Å, 4 Pd at 2.45 Å, 5 Sm at 3.15–3.79 Å
Pd ×4 at 0.5000 0.0000 0.2500; neighbours 4 Si at 2.45 Å, 4 Pd at 2.93 Å, 4 Sm at 3.23 Å
Volume 85.1 Å³ per formula unit, formation energy -472 kJ/mol
Same arrangement of atoms: DyNi2Ge2, UCu2Si2, ThNi2Ge2, NpFe2Si2